Crystal structure (calculated, from a machine-learned potential, ±0.7 kcal/mol per atom)

Mn2PO4
Space group P1 (No. 1), 28 atoms in the conventional cell
Cell: a = 5.203 Å, b = 6.473 Å, c = 10.614 Å, α = 84.99 °, β = 85.50 °, γ = 87.69 °
Mn ×1 at 0.9256 0.7898 0.3081
Mn ×1 at 0.0332 0.2729 0.7125
Mn ×1 at 0.2854 0.2250 0.1694
Mn ×1 at 0.4949 0.7316 0.7848
Mn ×1 at 0.4765 0.5562 0.3924
Mn ×1 at 0.8404 0.4082 0.1064
Mn ×1 at 0.5343 0.9536 0.4827
Mn ×1 at 0.0196 0.0127 0.9951
P ×1 at 0.4627 0.7470 0.1111
P ×1 at 0.5653 0.2251 0.8773
P ×1 at 0.9733 0.2791 0.4093
P ×1 at 0.0658 0.7637 0.6126
O ×1 at 0.4424 0.5282 0.1823
O ×1 at 0.6580 0.4291 0.8088
O ×1 at 0.8779 0.4581 0.3138
O ×1 at 0.7727 0.0574 0.8404
O ×1 at 0.1645 0.5899 0.7072
O ×1 at 0.2968 0.8931 0.1944
O ×1 at 0.2285 0.9542 0.6313
O ×1 at 0.8534 0.0824 0.3716
O ×1 at 0.1325 0.7059 0.4749
O ×1 at 0.8699 0.3176 0.5423
O ×1 at 0.5685 0.2335 0.0220
O ×1 at 0.3536 0.7653 0.9801
O ×1 at 0.7580 0.7827 0.1007
O ×1 at 0.2982 0.1665 0.8452
O ×1 at 0.2726 0.2592 0.3889
O ×1 at 0.7760 0.8121 0.6343
Volume 88.7 Å³ per formula unit, formation energy -342 kcal/mol